## Relaxed crystal structures (computed, ±0.7 kcal/mol per atom)

Ni2Ti4O
Space group Fd-3m (No. 227), 112 atoms in the conventional cell, origin choice 2
Cell: a = 11.282 Å
Ti ×48 at 0.6250 0.1250 0.3084
Ti ×16 at 0.2500 0.7500 0.5000
Ni ×32 at 0.0389 0.5389 0.7111
O ×16 at 0.7500 0.2500 0.0000
Volume 89.8 Å³ per formula unit, formation energy -178 kcal/mol

---

MgPr2V4O12
Space group P1 (No. 1), 19 atoms in the conventional cell
Cell: a = 5.306 Å, b = 5.368 Å, c = 7.459 Å, α = 90.75 °, β = 90.30 °, γ = 90.63 °
Pr ×1 at 0.0013 0.0065 0.2370
Pr ×1 at 0.4917 0.5157 0.7604
Mg ×1 at 0.0017 0.0756 0.7159
V ×1 at 0.0021 0.5060 0.0130
V ×1 at 0.9778 0.5146 0.4991
V ×1 at 0.4896 0.0062 0.4953
V ×1 at 0.5098 0.0059 0.9960
O ×1 at 0.9288 0.4728 0.7541
O ×1 at 0.7160 0.2622 0.0345
O ×1 at 0.8089 0.1904 0.4769
O ×1 at 0.7180 0.6937 0.4676
O ×1 at 0.7713 0.7658 0.0300
O ×1 at 0.6047 0.9840 0.7454
O ×1 at 0.4463 0.9982 0.2623
O ×1 at 0.2124 0.2128 0.9463
O ×1 at 0.2797 0.2804 0.5486
O ×1 at 0.2677 0.7419 0.9721
O ×1 at 0.1974 0.8028 0.5583
O ×1 at 0.0666 0.4884 0.2460
Volume 212.4 Å³ per formula unit, formation energy -1262 kcal/mol

---

SrCaSmBiO6
Space group P42_12 (No. 90), 20 atoms in the conventional cell
Cell: a = 5.873 Å, c = 8.565 Å
Sr ×2 at 0.5000 0.5000 0.5000
Ca ×2 at 0.5000 0.5000 0.0000
Sm ×2 at 0.5000 0.0000 0.2481
Bi ×2 at 0.5000 0.0000 0.7543
O ×2 at 0.5000 0.0000 0.9928
O ×2 at 0.5000 0.0000 0.5111
O ×8 at 0.6591 0.6845 0.7571
Volume 147.7 Å³ per formula unit, formation energy -595 kcal/mol

---

Y7O6F9
Space group Aem2 (No. 39), 88 atoms in the conventional cell
Cell: a = 5.436 Å, b = 38.772 Å, c = 5.494 Å
Y ×4 at 0.7415 0.2500 0.3223
Y ×8 at 0.7350 0.1693 0.7512
Y ×8 at 0.3001 0.0999 0.7320
Y ×8 at 0.7359 0.0291 0.7623
O ×8 at 0.4756 0.3573 0.9788
O ×4 at 0.0000 0.5000 0.5197
O ×8 at 0.5378 0.0697 0.5138
O ×4 at 0.5000 0.5000 0.5104
F ×8 at 0.0478 0.4216 0.4085
F ×8 at 0.0397 0.3575 0.5638
F ×8 at 0.0947 0.3007 0.8951
F ×4 at 0.1340 0.2500 0.2031
F ×8 at 0.4519 0.2844 0.5362
Volume 289.5 Å³ per formula unit, formation energy -2138 kcal/mol


## Relaxed crystal structures (±0.03 eV per atom)

Dy2Ge2O7
Space group P2_1/m (No. 11), 22 atoms in the conventional cell
Cell: a = 5.285 Å, b = 8.088 Å, c = 7.559 Å, β = 108.23 °
Dy ×2 at 0.0000 0.5000 0.0000; neighbours 8 O at 2.31–2.54 Å
Dy ×2 at 0.5000 0.5000 0.5000; neighbours 6 O at 2.24–2.31 Å
Ge ×2 at 0.4674 0.2500 0.8892; neighbours 4 O at 1.73–1.77 Å
Ge ×2 at 0.0978 0.7500 0.6744; neighbours 4 O at 1.73–1.78 Å
O ×2 at 0.2343 0.7500 0.9216; neighbours 2 Ge at 1.77 Å, 2 Dy at 2.54 Å
O ×4 at 0.5359 0.4333 0.7952; neighbours 1 Ge at 1.73 Å, 2 Dy at 2.25–2.52 Å
O ×2 at 0.1753 0.2500 0.9456; neighbours 1 Ge at 1.73 Å, 2 Dy at 2.31 Å
O ×4 at 0.9157 0.9293 0.6683; neighbours 1 Ge at 1.73 Å, 2 Dy at 2.24–2.47 Å
O ×2 at 0.3300 0.7500 0.5564; neighbours 1 Ge at 1.73 Å, 2 Dy at 2.31 Å
Volume 153.5 Å³ per formula unit, formation energy -31.81 eV per formula unit

---

Na3Sn2SiGe2P5O24
Space group P1 (No. 1), 111 atoms in the conventional cell
Cell: a = 8.429 Å, b = 8.454 Å, c = 21.750 Å, α = 89.84 °, β = 89.89 °, γ = 60.12 °
Na: neighbours 6 to 8 O at 2.15–3.04 Å
Si: neighbours 4 O at 1.59–1.64 Å
Sn: neighbours 6 O at 1.93–2.08 Å
Ge: neighbours 6 O at 1.77–1.96 Å
P: neighbours 4 O at 1.51–1.54 Å
O: neighbours 0 to 1 P at 1.51–1.54 Å, 0 to 1 Sn at 1.93–2.08 Å, 0 to 1 Ge at 1.77–1.96 Å, 0 to 2 Na at 2.15–3.04 Å, 0 to 1 Si at 1.59–1.64 Å
Volume 447.9 Å³ per formula unit, formation energy -88.96 eV per formula unit